Crystal structure (computed, ±3 kJ/mol per atom)

Na7Zn3TaSi3S3O24
Space group P1 (No. 1), 123 atoms in the conventional cell
Cell: a = 8.820 Å, b = 8.889 Å, c = 22.236 Å, α = 86.86 °, β = 87.55 °, γ = 61.34 °
Na: neighbours 4 to 8 O at 2.18–3.05 Å
Ta: neighbours 6 O at 1.85–2.28 Å
Zn: neighbours 3 to 5 O at 1.87–2.33 Å
Si: neighbours 4 O at 1.58–1.71 Å
S: neighbours 4 O at 1.42–1.54 Å
O: neighbours 0 to 1 Si at 1.58–1.71 Å, 0 to 1 Zn at 1.87–2.33 Å, 0 to 4 Na at 2.18–3.05 Å, 0 to 1 S at 1.42–1.54 Å, 0 to 1 Ta at 1.85–2.28 Å
Volume 509.0 Å³ per formula unit, formation energy -8965 kJ/mol